## Crystal structures (computed, ±0.03 eV per atom)

### Sr3SmFe2O8
Space group P1 (No. 1), 14 atoms in the conventional cell
Cell: a = 5.353 Å, b = 5.383 Å, c = 6.840 Å, α = 89.92 °, β = 66.99 °, γ = 89.93 °
Sr ×1 at 0.3546 0.0010 0.2926; neighbours 9 O at 2.46–2.77 Å
Sr ×1 at 0.6454 0.0017 0.7108; neighbours 9 O at 2.46–2.81 Å
Sr ×1 at 0.1445 0.4992 0.7110; neighbours 9 O at 2.40–2.75 Å
Sm ×1 at 0.8739 0.5192 0.2823; neighbours 9 O at 2.22–3.01 Å
Fe ×1 at 0.4961 0.5010 0.0101; neighbours 6 O at 1.84–2.37 Å
Fe ×1 at 0.0040 0.0017 0.9938; neighbours 6 O at 1.94–2.08 Å
O ×1 at 0.1546 0.0088 0.6835; neighbours 1 Fe at 1.95 Å, 5 Sr at 2.46–2.75 Å
O ×1 at 0.6822 0.4876 0.6340; neighbours 1 Sm at 2.22 Å, 1 Fe at 2.37 Å, 4 Sr at 2.66–2.81 Å
O ×1 at 0.3086 0.5122 0.3305; neighbours 1 Fe at 2.02 Å, 3 Sr at 2.40–2.77 Å, 2 Sm at 2.47–2.91 Å
O ×1 at 0.8442 0.9620 0.3217; neighbours 1 Fe at 2.08 Å, 2 Sm at 2.40–3.01 Å, 3 Sr at 2.46–2.71 Å
O ×1 at 0.7452 0.7412 0.0025; neighbours 2 Fe at 1.84–1.96 Å, 1 Sm at 2.57 Å, 3 Sr at 2.63–2.66 Å
O ×1 at 0.2477 0.2592 0.0111; neighbours 2 Fe at 1.86–1.94 Å, 1 Sm at 2.55 Å, 3 Sr at 2.61–2.69 Å
O ×1 at 0.2575 0.7410 0.9935; neighbours 2 Fe at 1.85–1.95 Å, 1 Sm at 2.52 Å, 3 Sr at 2.59–2.69 Å
O ×1 at 0.7415 0.2641 0.0225; neighbours 2 Fe at 1.86–1.95 Å, 1 Sm at 2.56 Å, 3 Sr at 2.59–2.77 Å
Volume 181.4 Å³ per formula unit, formation energy -38.02 eV per formula unit

---

### SrSmFe4O12
Space group P4/mmm (No. 123), 18 atoms in the conventional cell
Cell: a = 5.263 Å, c = 7.429 Å
Sr ×1 at 0.0000 0.0000 0.5000; neighbours 12 O at 2.63–2.72 Å
Sm ×1 at 0.5000 0.5000 0.0000; neighbours 12 O at 2.54–2.63 Å
Fe ×4 at 0.0000 0.5000 0.7484; neighbours 6 O at 1.84–1.87 Å
O ×8 at 0.2559 0.2559 0.2396; neighbours 2 Fe at 1.86 Å, 1 Sm at 2.54 Å, 1 Sr at 2.72 Å
O ×2 at 0.0000 0.5000 0.5000; neighbours 2 Fe at 1.84 Å, 2 Sr at 2.63 Å
O ×2 at 0.0000 0.5000 0.0000; neighbours 2 Fe at 1.87 Å, 2 Sm at 2.63 Å
Volume 205.8 Å³ per formula unit, formation energy -28.69 eV per formula unit

---

### Sm2FeVO6
Space group P2_1/c (No. 14), 20 atoms in the conventional cell
Cell: a = 5.364 Å, b = 5.598 Å, c = 9.333 Å, β = 125.07 °
Sm ×4 at 0.7345 0.5616 0.2497; neighbours 9 O at 2.30–3.17 Å
V ×2 at 0.0000 0.0000 0.5000; neighbours 6 O at 1.98–2.02 Å
Fe ×2 at 0.5000 0.0000 0.0000; neighbours 6 O at 2.00–2.03 Å
O ×4 at 0.2454 0.7982 0.0507; neighbours 1 V at 2.01 Å, 1 Fe at 2.03 Å, 3 Sm at 2.33–2.68 Å
O ×4 at 0.3545 0.2002 0.5508; neighbours 1 V at 2.02 Å, 1 Fe at 2.02 Å, 3 Sm at 2.32–2.68 Å
O ×4 at 0.8494 0.9696 0.2515; neighbours 1 V at 1.98 Å, 1 Fe at 2.00 Å, 3 Sm at 2.30–3.17 Å
Volume 114.7 Å³ per formula unit, formation energy -30.29 eV per formula unit